# ZnCl2 polymorphs (calculated, ±7 meV/atom)

A) P2_1/c, 72.4 Å³ per formula unit, energy above the lowest 2 meV/atom; a = 6.467 Å, b = 11.127 Å, c = 13.678 Å, β = 118.0 °
   Zn: 4 Cl at 2.27 Å
   Cl: 2 Zn at 2.27 Å
B) Pna2_1, 73.3 Å³ per formula unit, energy above the lowest 4 meV/atom; a = 6.388 Å, b = 7.552 Å, c = 6.081 Å
   Zn: 4 Cl at 2.27 Å
   Cl: 2 Zn at 2.27 Å
C) P4_2/nmc, 71.3 Å³ per formula unit, energy above the lowest 0 meV/atom; a = 3.679 Å, c = 10.534 Å
   Zn: 4 Cl at 2.28 Å
   Cl: 2 Zn at 2.28 Å
D) I-42d, 72.8 Å³ per formula unit, energy above the lowest 2 meV/atom; a = 5.305 Å, c = 10.354 Å
   Zn: 4 Cl at 2.28 Å
   Cl: 2 Zn at 2.28 Å

# ZnN2Cl4 polymorphs (±1.1 kcal/mol)

1) Pm, 163.3 Å³ per formula unit, relative energy 90.9 kcal/mol; a = 7.615 Å, b = 6.792 Å, c = 12.625 Å, β = 90.0 °
   Zn: 1 N at 2.20 Å, 4 Cl at 2.36 Å
   N: 1 Cl at 1.57–1.61 Å, 0 to 1 Zn at 2.20 Å
   Cl: 0 to 1 N at 1.57–1.61 Å, 0 to 2 Zn at 2.36 Å

2) P1, 172.2 Å³ per formula unit, relative energy 0.0 kcal/mol; a = 6.778 Å, b = 10.488 Å, c = 29.078 Å, α = 88.9 °, β = 89.8 °, γ = 88.3 °
   Zn: 3 to 4 Cl at 2.18–2.63 Å, 0 to 1 N at 2.11–2.15 Å
   N: 0 to 2 Cl at 1.60–1.72 Å, 0 to 1 N at 1.10–1.22 Å, 0 to 1 Zn at 2.11–2.15 Å
   Cl: 0 to 1 N at 1.60–1.72 Å, 0 to 2 Zn at 2.18–2.63 Å, 0 to 1 Cl at 2.02 Å

# Solid-state reactions, energies at 0 K

3 ZnCl2 + Lu2Se3 → 3 ZnSe + 2 LuCl3   -1.64 ± 0.4 eV
Al2S3 + La2Te3 → Al2Te3 + La2S3   0.48 ± 0.3 eV
2 Na2O + ZrI4 → 4 NaI + ZrO2   -9.67 ± 0.18 eV
3 ZnSe + 2 LaF3 → 3 ZnF2 + La2Se3   5.75 ± 0.4 eV
2 K3N + La2Se3 → 3 K2Se + 2 LaN   -9.51 ± 0.4 eV
3 Cs2O + Ga2S3 → 3 Cs2S + Ga2O3   -7.73 ± 0.3 eV
4 AlI3 + 3 ZrS2 → 2 Al2S3 + 3 ZrI4   -0.49 ± 0.6 eV
3 SrCl2 + 2 GaBr3 → 3 SrBr2 + 2 GaCl3   0.88 ± 0.12 eV
2 CsCl + SrBr2 → 2 CsBr + SrCl2   -0.41 ± 0.05 eV
Ca3N2 + 2 GdBr3 → 3 CaBr2 + 2 GdN   -6.86 ± 0.4 eV

# BaZnCl4 polymorphs (±7 meV/atom)

a) Pnna, 167.0 Å³ per formula unit, energy above the lowest 0 meV/atom
   Ba: 8 Cl at 3.12–3.17 Å
   Zn: 4 Cl at 2.27 Å
   Cl: 1 Zn at 2.28 Å, 2 Ba at 3.12–3.15 Å
   Cl: 1 Zn at 2.27 Å, 2 Ba at 3.13–3.17 Å

b) Pbcn, 166.7 Å³ per formula unit, energy above the lowest 1 meV/atom
   Ba: 8 Cl at 3.13–3.17 Å
   Zn: 4 Cl at 2.27–2.29 Å
   Cl: 1 Zn at 2.29 Å, 2 Ba at 3.13–3.15 Å
   Cl: 1 Zn at 2.27 Å, 2 Ba at 3.13–3.17 Å

# Solid-state reactions, energies at 0 K

2 ZnCl2 + ZrSe2 = 2 ZnSe + ZrCl4
Formation energies (kcal/mol): ZnCl2 -100.4; ZrSe2 -105.2; ZnSe -42.6; ZrCl4 -236.2.
ΔE = 2×(-42.6) + 1×(-236.2) − 2×(-100.4) − 1×(-105.2) ≈ -15 ± 6 kcal/mol

3 BeCl2 + Cd3N2 = Be3N2 + 3 CdCl2
Formation energies (kcal/mol): BeCl2 -119.7; Cd3N2 54.6; Be3N2 -143.6; CdCl2 -94.2.
ΔE = 1×(-143.6) + 3×(-94.2) − 3×(-119.7) − 1×(54.6) ≈ -122 ± 11 kcal/mol

# Mixtures of solids and their lowest-energy products at 0 K

ZnCl2 + SnCl4: no products of lower energy found

DyF3 + HF: no products of lower energy found

2 PtO2 + Lu2O3 = Lu2Pt2O7
Formation energies (kJ/mol): PtO2 -166; Lu2O3 -1917; Lu2Pt2O7 -2403.
ΔE = 1×(-2403) − 2×(-166) − 1×(-1917) = -154 ± 18 kJ/mol

GeSe2 + Re = Ge + ReSe2
Formation energies (kJ/mol): GeSe2 -94; Re 0; Ge 0; ReSe2 -130.
ΔE = 1×(0) + 1×(-130) − 1×(-94) − 1×(0) = -36 ± 15 kJ/mol

2 HgCl2 + Zr = 2 Hg + ZrCl4
Formation energies (kJ/mol): HgCl2 -230; Zr 0; Hg 0; ZrCl4 -988.
ΔE = 2×(0) + 1×(-988) − 2×(-230) − 1×(0) = -528 ± 13 kJ/mol

CoI2 + 2 Tl = Co + 2 TlI
Formation energies (kJ/mol): CoI2 -87.2; Tl 0.0; Co 0.0; TlI -123.5.
ΔE = 1×(0.0) + 2×(-123.5) − 1×(-87.2) − 2×(0.0) ≈ -160 ± 10 kJ/mol